Crystal structure (computed, ±5 kJ/mol per atom)

TiRhSi
Space group Pnma (No. 62), 12 atoms in the conventional cell
Cell: a = 6.227 Å, b = 3.809 Å, c = 7.201 Å
Ti ×4 at 0.5235 0.2500 0.1829; neighbours 5 Si at 2.67–2.70 Å, 6 Rh at 2.85–2.91 Å, 6 Ti at 3.26–3.81 Å
Si ×4 at 0.7300 0.7500 0.3789; neighbours 4 Rh at 2.37–2.42 Å, 5 Ti at 2.67–2.70 Å
Rh ×4 at 0.6524 0.2500 0.5633; neighbours 4 Si at 2.37–2.42 Å, 2 Rh at 2.84 Å, 6 Ti at 2.85–2.91 Å
Volume 42.7 Å³ per formula unit, formation energy -283 kJ/mol

---

Crystal structures (±0.07 eV per atom)

U2Rh3Si5
Space group Ibam (No. 72), 40 atoms in the conventional cell
Cell: a = 9.821 Å, b = 11.428 Å, c = 5.775 Å
U ×8 at 0.2307 0.8678 0.0000; neighbours 10 Si at 2.94–3.19 Å, 7 Rh at 3.04–3.37 Å, 4 U at 3.97–4.18 Å
Si ×4 at 0.0000 0.0000 0.7500; neighbours 4 Rh at 2.41 Å, 4 U at 3.08 Å
Si ×8 at 0.0000 0.2771 0.7500; neighbours 3 Rh at 2.39–2.55 Å, 2 Si at 2.49 Å, 4 U at 3.16–3.19 Å
Si ×8 at 0.6558 0.1059 0.5000; neighbours 3 Rh at 2.34–2.43 Å, 2 Si at 2.49 Å, 4 U at 2.94–3.11 Å
Rh ×8 at 0.1096 0.1398 0.0000; neighbours 5 Si at 2.34–2.41 Å, 5 U at 3.04–3.34 Å
Rh ×4 at 0.0000 0.5000 0.7500; neighbours 6 Si at 2.43–2.55 Å, 2 Rh at 2.89 Å, 4 U at 3.37 Å
Volume 162.0 Å³ per formula unit, formation energy -8.11 eV per formula unit

Y3Rh2Si2
Space group Pbcm (No. 57), 28 atoms in the conventional cell
Cell: a = 5.558 Å, b = 7.694 Å, c = 13.007 Å
Y ×8 at 0.6386 0.1050 0.6034; neighbours 4 Rh at 2.86–3.07 Å, 5 Si at 2.93–3.38 Å, 8 Y at 3.50–4.14 Å
Y ×4 at 0.8717 0.7472 0.7500; neighbours 5 Si at 2.93–3.25 Å, 4 Rh at 2.99–3.07 Å, 8 Y at 3.50–4.10 Å
Si ×4 at 0.3579 0.8937 0.7500; neighbours 2 Rh at 2.49 Å, 7 Y at 2.93–3.07 Å
Si ×4 at 0.8810 0.7500 0.5000; neighbours 4 Rh at 2.46–2.50 Å, 8 Y at 3.19–3.38 Å
Rh ×8 at 0.1381 0.9690 0.5897; neighbours 3 Si at 2.46–2.50 Å, 1 Rh at 2.83 Å, 6 Y at 2.86–3.07 Å
Volume 139.0 Å³ per formula unit, formation energy -6.87 eV per formula unit

YRhSi
Space group Pnma (No. 62), 12 atoms in the conventional cell
Cell: a = 6.835 Å, b = 4.192 Å, c = 7.410 Å
Y ×4 at 0.9974 0.2500 0.3096; neighbours 6 Si at 2.93–3.37 Å, 6 Rh at 2.96–3.28 Å, 6 Y at 3.51–4.19 Å
Si ×4 at 0.7962 0.7500 0.1040; neighbours 4 Rh at 2.46–2.62 Å, 6 Y at 2.93–3.37 Å
Rh ×4 at 0.1534 0.7500 0.0673; neighbours 4 Si at 2.46–2.62 Å, 6 Y at 2.96–3.28 Å, 2 Rh at 3.13 Å
Volume 53.1 Å³ per formula unit, formation energy -3.24 eV per formula unit

Y2RhSi2
Space group C2/m (No. 12), 20 atoms in the conventional cell
Cell: a = 10.523 Å, b = 4.179 Å, c = 9.991 Å, β = 118.62 °
Y ×4 at 0.9978 0.0000 0.3242; neighbours 7 Si at 2.88–3.41 Å, 4 Rh at 3.01–3.13 Å, 7 Y at 3.49–4.18 Å
Y ×4 at 0.3148 0.5000 0.8914; neighbours 6 Si at 2.87–3.14 Å, 2 Rh at 3.25 Å, 9 Y at 3.43–4.18 Å
Si ×4 at 0.1408 0.5000 0.5652; neighbours 3 Rh at 2.42–2.46 Å, 1 Si at 2.60 Å, 6 Y at 2.87–3.41 Å
Si ×4 at 0.0112 0.5000 0.8789; neighbours 1 Si at 2.54 Å, 1 Rh at 2.58 Å, 7 Y at 2.88–3.14 Å
Rh ×4 at 0.2727 0.0000 0.6245; neighbours 4 Si at 2.42–2.58 Å, 6 Y at 3.01–3.25 Å, 2 Rh at 3.10 Å
Volume 96.4 Å³ per formula unit, formation energy -5.09 eV per formula unit

YRh2Si
Space group P6_3/mmc (No. 194), 24 atoms in the conventional cell
Cell: a = 5.488 Å, c = 14.975 Å
Y ×4 at 0.3333 0.6667 0.4628; neighbours 9 Rh at 2.98–3.08 Å, 4 Y at 3.19–3.36 Å, 3 Si at 3.22 Å
Y ×2 at 0.3333 0.6667 0.2500; neighbours 6 Si at 3.17 Å, 2 Y at 3.19 Å, 12 Rh at 3.27 Å
Si ×2 at 0.3333 0.6667 0.7500; neighbours 6 Rh at 2.39 Å, 3 Y at 3.17 Å
Si ×2 at 0.0000 0.0000 0.0000; neighbours 6 Rh at 2.52 Å, 6 Y at 3.22 Å
Si ×2 at 0.0000 0.0000 0.7500; neighbours 6 Rh at 2.38 Å, 3 Y at 3.17 Å
Rh ×12 at 0.3327 0.1663 0.3691; neighbours 3 Si at 2.38–2.52 Å, 4 Rh at 2.74 Å, 5 Y at 2.98–3.27 Å
Volume 65.1 Å³ per formula unit, formation energy -4.10 eV per formula unit

YRh3Si2
Space group P6/mmm (No. 191), 6 atoms in the conventional cell
Cell: a = 5.473 Å, c = 3.619 Å
Y ×1 at 0.0000 0.0000 0.0000; neighbours 6 Si at 3.16 Å, 12 Rh at 3.28 Å, 2 Y at 3.62 Å
Si ×2 at 0.6667 0.3333 0.0000; neighbours 6 Rh at 2.40 Å, 3 Y at 3.16 Å
Rh ×3 at 0.0000 0.5000 0.5000; neighbours 4 Si at 2.40 Å, 4 Rh at 2.74 Å, 4 Y at 3.28 Å
Volume 93.9 Å³ per formula unit, formation energy -6.18 eV per formula unit